# Reaction energies between solids at 0 K (computed, from a machine-learned potential)

SrI2 + BaTe ⟶ SrTe + BaI2   -27 ± 14 kJ/mol
3 BeS + 2 NdF3 ⟶ 3 BeF2 + Nd2S3   -102 ± 30 kJ/mol
2 Ag3N + 3 MgS ⟶ 3 Ag2S + Mg3N2   -154 ± 50 kJ/mol
3 BaSe + Ga2S3 ⟶ 3 BaS + Ga2Se3   26 ± 30 kJ/mol
3 MgSe + 2 LaN ⟶ Mg3N2 + La2Se3   -123 ± 30 kJ/mol
2 YCl3 + Nd2O3 ⟶ Y2O3 + 2 NdCl3   -157 ± 20 kJ/mol
2 RbCl + SrI2 ⟶ 2 RbI + SrCl2   -64 ± 5 kJ/mol
3 SrCl2 + 2 ScF3 ⟶ 3 SrF2 + 2 ScCl3   220 ± 12 kJ/mol
Rb2Te + 2 AgF ⟶ 2 RbF + Ag2Te   -400 ± 20 kJ/mol
3 BeO + Ga2Se3 ⟶ 3 BeSe + Ga2O3   482 ± 30 kJ/mol

---

2 SrI2 + HfSe2 → 2 SrSe + HfI4
Formation energies (kcal/mol): SrI2 -136; HfSe2 -106; SrSe -110; HfI4 -119.
ΔE = 2×(-110) + 1×(-119) − 2×(-136) − 1×(-106) = 39 ± 6 kcal/mol

Ca3N2 + 2 NdCl3 → 3 CaCl2 + 2 NdN
Formation energies (kcal/mol): Ca3N2 -97.2; NdCl3 -248.0; CaCl2 -191.4; NdN -72.8.
ΔE = 3×(-191.4) + 2×(-72.8) − 1×(-97.2) − 2×(-248.0) ≈ -127 ± 10 kcal/mol

Al2O3 + 2 ScBr3 → 2 AlBr3 + Sc2O3
Formation energies (kcal/mol): Al2O3 -402.7; ScBr3 -169.9; AlBr3 -118.9; Sc2O3 -459.5.
ΔE = 2×(-118.9) + 1×(-459.5) − 1×(-402.7) − 2×(-169.9) ≈ 45 ± 5 kcal/mol

2 CdSe + HfF4 → 2 CdF2 + HfSe2
Formation energies (kcal/mol): CdSe -35; HfF4 -464; CdF2 -169; HfSe2 -106.
ΔE = 2×(-169) + 1×(-106) − 2×(-35) − 1×(-464) = 90 ± 6 kcal/mol

BeS + CdBr2 → BeBr2 + CdS
Formation energies (kcal/mol): BeS -62; CdBr2 -73; BeBr2 -85; CdS -37.
ΔE = 1×(-85) + 1×(-37) − 1×(-62) − 1×(-73) = 13 ± 3 kcal/mol

3 SrSe + 2 LuI3 → 3 SrI2 + Lu2Se3
Formation energies (kcal/mol): SrSe -109.82; LuI3 -133.29; SrI2 -135.71; Lu2Se3 -244.39.
ΔE = 3×(-135.71) + 1×(-244.39) − 3×(-109.82) − 2×(-133.29) ≈ -55 ± 10 kcal/mol

Nd2Te3 + Gd2O3 → Nd2O3 + Gd2Te3
Formation energies (kcal/mol): Nd2Te3 -198.68; Gd2O3 -439.56; Nd2O3 -431.79; Gd2Te3 -188.96.
ΔE = 1×(-431.79) + 1×(-188.96) − 1×(-198.68) − 1×(-439.56) ≈ 17 ± 7 kcal/mol

3 BaCl2 + 2 AlBr3 → 3 BaBr2 + 2 AlCl3
Formation energies (kcal/mol): BaCl2 -207; AlBr3 -119; BaBr2 -179; AlCl3 -170.
ΔE = 3×(-179) + 2×(-170) − 3×(-207) − 2×(-119) = -18 ± 3 kcal/mol

---

# Lowest-energy products of mixtures of solids, 0 K

SrI2 + BiI3: no products of lower energy found
SmF3 + CeF3: no products of lower energy found
Sb2S3 + BaS -> BaSb2S4   -13 ± 4 kcal/mol
Ir2S3 + Ce2S3: no products of lower energy found
CeBr3 + HBr: no products of lower energy found
IrBr3 + BiBr3: no products of lower energy found

---

SrI2 + La: no products of lower energy found

ZnI2 + Sm ⟶ Zn + SmI2
Formation energies (kcal/mol): ZnI2 -52; Sm 0; Zn 0; SmI2 -128.
ΔE = 1×(0) + 1×(-128) − 1×(-52) − 1×(0) = -76 ± 1.8 kcal/mol

P2S3 + 3 Ni ⟶ Ni2P + NiPS3
Formation energies (kcal/mol): P2S3 -24; Ni 0; Ni2P -36; NiPS3 -49.
ΔE = 1×(-36) + 1×(-49) − 1×(-24) − 3×(0) = -61 ± 6 kcal/mol

---

# Coordination of Sr by I alone, 143 crystal sites

neighbours,share
6,39%
7,27%
8,27%
9,3%
10,4%

---

# Lowest-energy products of mixtures of solids, 0 K

SrI2 + TcI4: no products of lower energy found

AcI3 + MnI2: no products of lower energy found

CeSe2 + ReSe2: no products of lower energy found

---

# Reaction energies between solids at 0 K

SrI2 + BaCl2 = SrCl2 + BaI2   -4 ± 1 kcal/mol
3 BeI2 + 2 YCl3 = 3 BeCl2 + 2 YI3   -24 ± 3 kcal/mol
3 Na2Te + 2 GaF3 = 6 NaF + Ga2Te3   -100 ± 12 kcal/mol
3 RbCl + YI3 = 3 RbI + YCl3   -19 ± 1.7 kcal/mol

---

3 SrI2 + La2Se3 → 3 SrSe + 2 LaI3   21 ± 10 kcal/mol
YBr3 + LaF3 → YF3 + LaBr3   -14 ± 1.3 kcal/mol
2 AgCl + BaS → Ag2S + BaCl2   -40 ± 3 kcal/mol
3 AgCl + LuBr3 → 3 AgBr + LuCl3   -20 ± 1.7 kcal/mol
2 Y2S3 + 3 ZrF4 → 4 YF3 + 3 ZrS2   -82 ± 13 kcal/mol
Na2Te + CdSe → Na2Se + CdTe   -1 ± 3 kcal/mol